Crystal structures (calculated, ±1.2 kcal/mol per atom)

Na3Sc2V3O12
Space group Ia-3d (No. 230), 160 atoms in the conventional cell
Cell: a = 12.545 Å
Na ×24 at 0.5000 0.7500 0.6250; neighbours 8 O at 2.48–2.60 Å
Sc ×16 at 0.5000 0.5000 0.5000; neighbours 6 O at 2.09 Å
V ×24 at 0.0000 0.2500 0.3750; neighbours 4 O at 1.72 Å
O ×96 at 0.0959 0.7008 0.7092; neighbours 1 V at 1.72 Å, 1 Sc at 2.09 Å, 2 Na at 2.48–2.60 Å
Volume 246.8 Å³ per formula unit, formation energy -1308 kcal/mol

Sr2CrWO6
Space group Fm-3m (No. 225), 40 atoms in the conventional cell
Cell: a = 7.800 Å
Sr ×8 at 0.2500 0.2500 0.7500; neighbours 12 O at 2.76 Å
Cr ×4 at 0.5000 0.0000 0.5000; neighbours 6 O at 1.96 Å
W ×4 at 0.5000 0.5000 0.5000; neighbours 6 O at 1.94 Å
O ×24 at 0.2489 0.0000 0.5000; neighbours 1 W at 1.94 Å, 1 Cr at 1.96 Å, 4 Sr at 2.76 Å
Volume 118.6 Å³ per formula unit, formation energy -647 kcal/mol

Hf2CoRh
Space group Amm2 (No. 38), 8 atoms in the conventional cell
Cell: a = 4.317 Å, b = 3.155 Å, c = 9.764 Å
Hf ×2 at 0.0000 0.0000 0.7690; neighbours 3 Co at 2.59–2.78 Å, 4 Rh at 2.73 Å, 10 Hf at 3.15–4.32 Å
Hf ×2 at 0.5000 0.0000 0.4836; neighbours 3 Rh at 2.65–2.74 Å, 4 Co at 2.72 Å, 10 Hf at 3.15–4.32 Å
Co ×2 at 0.0000 0.5000 0.5346; neighbours 7 Hf at 2.59–2.78 Å, 2 Rh at 2.77 Å, 2 Co at 3.15 Å
Rh ×2 at 0.5000 0.5000 0.7125; neighbours 7 Hf at 2.65–2.74 Å, 2 Co at 2.77 Å, 2 Rh at 3.15 Å
Volume 66.5 Å³ per formula unit, formation energy -56 kcal/mol

EuHo3
Space group I4/mmm (No. 139), 8 atoms in the conventional cell
Cell: a = 5.056 Å, c = 10.099 Å
Eu ×2 at 0.0000 0.0000 0.0000; neighbours 12 Ho at 3.57 Å
Ho ×4 at 0.0000 0.5000 0.2500; neighbours 4 Eu at 3.57 Å, 8 Ho at 3.57 Å
Ho ×2 at 0.0000 0.0000 0.5000; neighbours 8 Ho at 3.57 Å, 4 Eu at 3.58 Å
Volume 129.1 Å³ per formula unit, formation energy 13 kcal/mol